Lowest-energy products of mixtures of solids, 0 K (computed, from a machine-learned potential)

TiBr4 + RhBr3: no products of lower energy found
DyN + Ta3N5: no products of lower energy found
OsO2 + Rh: no products of lower energy found
GaI3 + Tb = Ga + TbI3   -3.68 ± 0.1 eV
4 AgBr + Pa = 4 Ag + PaBr4   -4.59 ± 0.18 eV
SrS + Bi: no products of lower energy found
GeSe2 + 2 K2Se = K4GeSe4   -2.02 ± 0.3 eV
PdF2 + NaF = NaPdF3   -0.29 ± 0.04 eV
PdO + Ta2O5: no products of lower energy found
PtCl2 + HCl: no products of lower energy found

3 TiBr4 + 4 Eu = Ti + 4 EuBr2 + 2 TiBr2
Formation energies (eV): TiBr4 -6.28; Eu 0.00; Ti 0.00; EuBr2 -7.25; TiBr2 -3.97.
ΔE = 1×(0.00) + 4×(-7.25) + 2×(-3.97) − 3×(-6.28) − 4×(0.00) = -18.10 ± 0.4 eV

Ac2S3 + 3 La = 2 Ac + 3 LaS
Formation energies (eV): Ac2S3 -12.433; La 0.000; Ac 0.000; LaS -4.773.
ΔE = 2×(0.000) + 3×(-4.773) − 1×(-12.433) − 3×(0.000) ≈ -1.89 ± 0.7 eV

30 PuS2 + 17 Rh = 15 Pu2S3 + Rh17S15
Formation energies (eV): PuS2 -5.4075; Rh 0.0000; Pu2S3 -10.8692; Rh17S15 -15.7507.
ΔE = 15×(-10.8692) + 1×(-15.7507) − 30×(-5.4075) − 17×(0.0000) ≈ -16.56 ± 3 eV

TiBr4 + TcBr4: no products of lower energy found

BF3 + Ga: no products of lower energy found

Np2O5 + MgO: no products of lower energy found

BeBr2 + MnBr2: no products of lower energy found

12 FeSe + 4 PuSe2 -> 5 Fe + 7 FeSe2 + 2 Pu2Se3
Formation energies (eV): FeSe -0.588; PuSe2 -5.062; Fe 0.000; FeSe2 -1.280; Pu2Se3 -9.859.
ΔE = 5×(0.000) + 7×(-1.280) + 2×(-9.859) − 12×(-0.588) − 4×(-5.062) ≈ -1.37 ± 1.4 eV

ZrF4 + ThF4 -> ThZrF8
Formation energies (eV): ZrF4 -19.887; ThF4 -21.915; ThZrF8 -41.928.
ΔE = 1×(-41.928) − 1×(-19.887) − 1×(-21.915) ≈ -0.13 ± 0.07 eV

Cr2Te3 + La2Te3: no products of lower energy found

PdS + B2S3: no products of lower energy found

27 TiBr4 + 36 Ga = 21 GaBr2 + 22 TiBr3 + 5 TiGa3   -18.66 ± 0.8 eV
PdTe + 3 Tl2Te3 = 2 Te + PdTe2 + 6 TlTe   -0.34 ± 0.7 eV